Relaxed crystal structures (computed, ±0.03 eV/atom)

### CaW3P4O14
Space group Pc (No. 7), 44 atoms in the conventional cell
Cell: a = 8.222 Å, b = 6.918 Å, c = 9.652 Å, β = 98.09 °
Ca ×2 at 0.4441 0.8012 0.9608
P ×2 at 0.4265 0.6558 0.3183
P ×2 at 0.5906 0.1573 0.1908
P ×2 at 0.1555 0.9232 0.3138
P ×2 at 0.8376 0.4464 0.1840
W ×2 at 0.8240 0.8930 0.4566
W ×2 at 0.1689 0.4462 0.0452
W ×2 at 0.0164 0.7116 1.0000
O ×2 at 0.1613 0.1262 0.3747
O ×2 at 0.8267 0.6402 0.1111
O ×2 at 0.6842 0.1044 0.3333
O ×2 at 0.3598 0.6145 0.1660
O ×2 at 0.3603 0.5123 0.4175
O ×2 at 0.6299 0.0228 0.0742
O ×2 at 0.3422 0.8584 0.3582
O ×2 at 0.6573 0.3622 0.1476
O ×2 at 0.6056 0.3120 0.8428
O ×2 at 0.4129 0.8161 0.7010
O ×2 at 0.8797 0.5587 0.8387
O ×2 at 0.1126 0.0890 0.6585
O ×2 at 0.0542 0.2148 0.8942
O ×2 at 0.9498 0.6937 0.6127
Volume 271.8 Å³ per formula unit, formation energy -2.002 eV/atom

### CaY3P3O12
Space group C2 (No. 5), 38 atoms in the conventional cell
Cell: a = 11.689 Å, b = 7.002 Å, c = 6.250 Å, β = 91.85 °
Ca ×2 at 0.5000 0.5220 0.5000
Y ×4 at 0.7265 0.2714 0.3126
Y ×2 at 0.5000 0.9667 0.0000
P ×4 at 0.7220 0.2740 0.8221
P ×2 at 0.5000 0.9521 0.5000
O ×4 at 0.1884 0.9504 0.6879
O ×4 at 0.3708 0.2106 0.0252
O ×4 at 0.4244 0.8208 0.3569
O ×4 at 0.7477 0.1175 0.6592
O ×4 at 0.6755 0.8156 0.0241
O ×4 at 0.5669 0.0695 0.3419
Volume 255.7 Å³ per formula unit, formation energy -3.112 eV/atom

### CaZn2P2O2
Space group P-3m1 (No. 164), 7 atoms in the conventional cell
Cell: a = 4.437 Å, c = 6.967 Å
Ca ×1 at 0.0000 0.0000 0.5000
Zn ×2 at 0.3333 0.6667 0.7608
P ×2 at 0.3333 0.6667 0.2519
O ×2 at 0.3333 0.6667 0.0302
Volume 118.8 Å³ per formula unit, formation energy -0.842 eV/atom

### Ca2PbO4
Space group Pbam (No. 55), 14 atoms in the conventional cell
Cell: a = 5.819 Å, b = 9.689 Å, c = 3.373 Å
Ca ×4 at 0.4256 0.3180 0.0000
Pb ×2 at 0.5000 0.0000 0.5000
O ×4 at 0.1385 0.3002 0.5000
O ×4 at 0.2625 0.0489 0.0000
Volume 95.1 Å³ per formula unit, formation energy -2.409 eV/atom

### Ca2PbSi3O9
Space group P-1 (No. 2), 30 atoms in the conventional cell
Cell: a = 6.676 Å, b = 6.720 Å, c = 9.508 Å, α = 82.88 °, β = 69.63 °, γ = 76.85 °
Ca ×2 at 0.7630 0.7299 0.5063
Ca ×2 at 0.9307 0.5546 0.8313
Si ×2 at 0.1594 0.9063 0.2197
Si ×2 at 0.2818 0.7662 0.4845
Si ×2 at 0.5162 0.5623 0.2015
Pb ×2 at 0.2790 0.9070 0.8415
O ×2 at 0.9748 0.7724 0.2575
O ×2 at 0.9096 0.8891 0.8719
O ×2 at 0.3969 0.7679 0.1243
O ×2 at 0.1962 0.9556 0.3745
O ×2 at 0.1056 0.6257 0.5597
O ×2 at 0.3610 0.8713 0.5922
O ×2 at 0.5088 0.6411 0.3629
O ×2 at 0.2394 0.5247 0.9021
O ×2 at 0.6266 0.6125 0.7590
Volume 194.5 Å³ per formula unit, formation energy -3.079 eV/atom

### Ca2Pb3Si3O11
Space group P-6 (No. 174), 57 atoms in the conventional cell
Cell: a = 9.854 Å, c = 10.127 Å
Ca ×2 at 0.6667 0.3333 0.8389
Ca ×2 at 0.3333 0.6667 0.8245
Ca ×1 at 0.3333 0.6667 0.5000
Ca ×1 at 0.6667 0.3333 0.5000
Si ×3 at 0.5887 0.6132 0.0000
Si ×6 at 0.4066 0.3817 0.6505
Pb ×6 at 0.2728 0.0035 0.6782
Pb ×3 at 0.2508 0.2679 0.0000
O ×6 at 0.3188 0.2389 0.7556
O ×6 at 0.6475 0.7358 0.8751
O ×3 at 0.3747 0.2995 0.5000
O ×3 at 0.5070 0.1581 0.0000
O ×6 at 0.3561 0.5108 0.6591
O ×3 at 0.3964 0.5264 0.0000
O ×6 at 0.5975 0.4618 0.6688
Volume 283.9 Å³ per formula unit, formation energy -2.680 eV/atom

* * *

Solid-state reactions, energies at 0 K

4 CaO + 3 Al2O3 → Ca4Al6O13   -10 ± 9 kcal/mol
Ga2S3 + 2 MgS → Mg2Ga2S5   -2 ± 5 kcal/mol
KBr + 2 SrBr2 → KSr2Br5   -3 ± 1.3 kcal/mol
Sc2S3 + 3 Gd2S3 → 2 Gd3ScS6   -6 ± 11 kcal/mol
2 Cr2S3 + BaS → BaCr4S7   -8 ± 6 kcal/mol
Cr2S3 + 3 La2S3 → 2 La3CrS6   3 ± 11 kcal/mol

* * *

3 CaO + 2 LaI3 ⟶ 3 CaI2 + La2O3   -151 ± 20 kJ/mol
2 Na2O + HfI4 ⟶ 4 NaI + HfO2   -958 ± 18 kJ/mol
2 RbI + Cs2Se ⟶ Rb2Se + 2 CsI   -17 ± 20 kJ/mol